Crystal structures (computed, from a machine-learned potential, ±1.2 kcal/mol per atom)

TaCrRe2
Space group Fm-3m (No. 225), 16 atoms in the conventional cell
Cell: a = 6.180 Å
Ta ×4 at 0.0000 0.0000 0.0000; neighbours 8 Re at 2.68 Å, 6 Cr at 3.09 Å
Cr ×4 at 0.0000 0.5000 0.0000; neighbours 8 Re at 2.68 Å, 6 Ta at 3.09 Å
Re ×8 at 0.7500 0.7500 0.7500; neighbours 4 Cr at 2.68 Å, 4 Ta at 2.68 Å, 6 Re at 3.09 Å
Volume 59.0 Å³ per formula unit, formation energy -6 kcal/mol

---

VCr2Re
Space group Fm-3m (No. 225), 16 atoms in the conventional cell
Cell: a = 5.904 Å
V ×4 at 0.0000 0.0000 0.0000; neighbours 8 Cr at 2.56 Å, 6 Re at 2.95 Å
Cr ×8 at 0.7500 0.7500 0.7500; neighbours 4 Re at 2.56 Å, 4 V at 2.56 Å, 6 Cr at 2.95 Å
Re ×4 at 0.0000 0.0000 0.5000; neighbours 8 Cr at 2.56 Å, 6 V at 2.95 Å
Volume 51.4 Å³ per formula unit, formation energy -11 kcal/mol

---

CrW2Re
Space group P4/mmm (No. 123), 4 atoms in the conventional cell
Cell: a = 4.354 Å, c = 3.079 Å
Cr ×1 at 0.5000 0.5000 0.5000; neighbours 8 W at 2.67 Å, 4 Re at 3.08 Å, 2 Cr at 3.08 Å
Re ×1 at 0.0000 0.0000 0.5000; neighbours 8 W at 2.67 Å, 4 Cr at 3.08 Å, 2 Re at 3.08 Å
W ×2 at 0.5000 0.0000 0.0000; neighbours 4 Cr at 2.67 Å, 4 Re at 2.67 Å, 6 W at 3.08 Å
Volume 58.4 Å³ per formula unit, formation energy 5 kcal/mol